Crystal structures (calculated, from a machine-learned potential, ±0.05 eV/atom)

### SmAgZnP2
Space group P3m1 (No. 156), 5 atoms in the conventional cell
Cell: a = 4.114 Å, c = 6.675 Å
Sm ×1 at 0.6667 0.3333 0.0129
Zn ×1 at 0.3333 0.6667 0.6235
Ag ×1 at 0.0000 0.0000 0.3666
P ×1 at 0.0000 0.0000 0.7554
P ×1 at 0.3333 0.6667 0.2416
Volume 97.9 Å³ per formula unit, formation energy -0.786 eV/atom
Same arrangement of atoms: PrAgZnP2, CeAgZnAs2

---

### Ag3SnP7
Space group P2_1/m (No. 11), 22 atoms in the conventional cell
Cell: a = 6.345 Å, b = 11.015 Å, c = 6.495 Å, β = 108.35 °
Ag ×2 at 0.9280 0.7500 0.6753
Ag ×4 at 0.3082 0.8946 0.6845
Sn ×2 at 0.3073 0.7500 0.0433
P ×4 at 0.8327 0.9202 0.1590
P ×4 at 0.7208 0.9103 0.8046
P ×4 at 0.1961 0.9091 0.2836
P ×2 at 0.7280 0.7500 0.2753
Volume 215.4 Å³ per formula unit, formation energy -0.058 eV/atom

---

### AgPb3
Space group P6_3/mmc (No. 194), 8 atoms in the conventional cell
Cell: a = 6.685 Å, c = 5.433 Å
Ag ×2 at 0.6667 0.3333 0.2500
Pb ×6 at 0.3420 0.1710 0.7500
Volume 105.1 Å³ per formula unit, formation energy 0.122 eV/atom
Same arrangement of atoms: Sr3Ho, Eu3Tl, CdIn3, YbGd3

---

### AgPb3
Space group I4/mmm (No. 139), 8 atoms in the conventional cell
Cell: a = 4.700 Å, c = 9.526 Å
Ag ×2 at 0.5000 0.5000 0.5000
Pb ×4 at 0.5000 0.0000 0.7500
Pb ×2 at 0.5000 0.5000 0.0000
Volume 105.2 Å³ per formula unit, formation energy 0.113 eV/atom
Same arrangement of atoms: YbDy3, MnIn3, MgPd3, Sr3Ca